## Crystal structures (computed, ±0.05 eV/atom)

### Na5LuH4C4O14
Space group P-42_1c (No. 114), 56 atoms in the conventional cell
Cell: a = 7.542 Å, c = 11.404 Å
Na ×2; neighbours 4 O at 2.29 Å
Na ×8; neighbours 6 O at 2.36–2.65 Å
Lu ×2; neighbours 8 O at 2.28–2.32 Å
H ×8; neighbours 1 O at 0.98 Å
C ×8; neighbours 3 O at 1.25–1.31 Å
O ×4; neighbours 2 H at 0.98 Å, 2 Na at 2.38 Å
O ×8; neighbours 1 C at 1.31 Å, 1 Lu at 2.32 Å, 1 Na at 2.39 Å
O ×8; neighbours 1 C at 1.30 Å, 1 Lu at 2.28 Å, 2 Na at 2.36–2.42 Å
O ×8; neighbours 1 C at 1.25 Å, 3 Na at 2.29–2.65 Å
Volume 324.3 Å³ per formula unit, formation energy −1.942 eV/atom
Same arrangement of atoms: Na5ScH4C4O14

### Sm2O3
Space group P-3m1 (No. 164), 5 atoms in the conventional cell
Cell: a = 3.753 Å, c = 5.868 Å
Sm ×2; neighbours 7 O at 2.26–2.60 Å
O ×2; neighbours 4 Sm at 2.26–2.36 Å
O ×1; neighbours 6 Sm at 2.60 Å
Volume 71.6 Å³ per formula unit, formation energy −3.749 eV/atom
Same arrangement of atoms: La2O3, Gd2O3, Eu2O3, Dy2O3

### LiMnF3
Space group P-1 (No. 2), 90 atoms in the conventional cell
Cell: a = 6.724 Å, b = 7.971 Å, c = 20.016 Å, α = 82.04 °, β = 87.02 °, γ = 89.84 °
Li ×2; neighbours 4 F at 1.80–1.89 Å
Li ×2; neighbours 4 F at 1.84–1.87 Å
Li ×2; neighbours 4 F at 1.80–1.99 Å
Li ×2; neighbours 4 F at 1.80–1.93 Å
Li ×2; neighbours 4 F at 1.84–1.91 Å
Li ×2; neighbours 4 F at 1.82–1.92 Å
Li ×2; neighbours 4 F at 1.84–1.91 Å
Li ×2; neighbours 4 F at 1.84–1.94 Å
Li ×2; neighbours 4 F at 1.78–1.90 Å
Mn ×2; neighbours 6 F at 2.04–2.16 Å
Mn ×2; neighbours 6 F at 2.01–2.25 Å
Mn ×2; neighbours 6 F at 2.05–2.21 Å
Mn ×2; neighbours 6 F at 2.05–2.19 Å
Mn ×2; neighbours 6 F at 2.02–2.24 Å
Mn ×2; neighbours 6 F at 2.04–2.37 Å
Mn ×2; neighbours 7 F at 2.04–2.46 Å
Mn ×2; neighbours 7 F at 2.09–2.51 Å
Mn ×2; neighbours 6 F at 2.04–2.31 Å
F ×2; neighbours 1 Li at 1.91 Å, 3 Mn at 2.13–2.29 Å
F ×2; neighbours 1 Li at 1.89 Å, 3 Mn at 2.13–2.27 Å
F ×2; neighbours 1 Li at 1.87 Å, 3 Mn at 2.11–2.51 Å
F ×2; neighbours 1 Li at 1.83 Å, 2 Mn at 2.05–2.07 Å
F ×2; neighbours 1 Li at 1.93 Å, 3 Mn at 2.16–2.25 Å
F ×2; neighbours 1 Li at 1.92 Å, 3 Mn at 2.15–2.42 Å
F ×2; neighbours 2 Li at 1.85 Å, 1 Mn at 2.05 Å
F ×2; neighbours 1 Li at 1.86 Å, 2 Mn at 2.05–2.09 Å
F ×2; neighbours 1 Li at 1.92 Å, 3 Mn at 2.15–2.37 Å
F ×2; neighbours 1 Li at 1.88 Å, 2 Mn at 2.09 Å
F ×2; neighbours 1 Li at 1.94 Å, 3 Mn at 2.19–2.24 Å
F ×2; neighbours 1 Li at 1.87 Å, 2 Mn at 2.07–2.10 Å
F ×2; neighbours 1 Li at 1.84 Å, 2 Mn at 2.02–2.15 Å
F ×2; neighbours 1 Li at 1.83 Å, 3 Mn at 2.01–2.46 Å
F ×2; neighbours 1 Li at 1.82 Å, 3 Mn at 2.03–2.48 Å
F ×2; neighbours 2 Li at 1.80–1.82 Å, 1 Mn at 2.09 Å
F ×2; neighbours 1 Li at 1.84 Å, 2 Mn at 2.05–2.09 Å
F ×2; neighbours 2 Li at 1.85–1.99 Å, 2 Mn at 2.19 Å
F ×2; neighbours 1 Li at 1.85 Å, 2 Mn at 2.04–2.09 Å
F ×2; neighbours 2 Li at 1.86 Å, 1 Mn at 2.04 Å
F ×2; neighbours 2 Li at 1.84 Å, 1 Mn at 2.09 Å
F ×2; neighbours 1 Li at 1.91 Å, 3 Mn at 2.14–2.31 Å
F ×2; neighbours 1 Li at 1.83 Å, 2 Mn at 2.07–2.09 Å
F ×2; neighbours 2 Li at 1.84–1.86 Å, 1 Mn at 2.04 Å
F ×2; neighbours 2 Li at 1.80–1.90 Å, 1 Mn at 2.05 Å
F ×2; neighbours 2 Li at 1.84 Å, 1 Mn at 2.04 Å
F ×2; neighbours 2 Li at 1.78–1.80 Å, 1 Mn at 2.04 Å
Volume 58.9 Å³ per formula unit, formation energy −3.014 eV/atom

### NdPt5
Space group P6/mmm (No. 191), 6 atoms in the conventional cell
Cell: a = 5.329 Å, c = 4.377 Å
Nd ×1; neighbours 18 Pt at 3.08–3.45 Å, 2 Nd at 4.38 Å
Pt ×2; neighbours 9 Pt at 2.68–3.08 Å, 3 Nd at 3.08 Å
Pt ×3; neighbours 8 Pt at 2.66 Å, 4 Nd at 3.45 Å
Volume 107.7 Å³ per formula unit, formation energy −0.685 eV/atom
Same arrangement of atoms: SrCu5, NdIr5, GdCo5, GdFe5

### Li2NiSi4O10
Space group P2_1/c (No. 14), 68 atoms in the conventional cell
Cell: a = 7.256 Å, b = 9.850 Å, c = 14.594 Å, β = 116.93 °
Li ×4; neighbours 3 O at 1.89–1.98 Å
Li ×4; neighbours 3 O at 1.86–1.94 Å
Si ×4; neighbours 4 O at 1.59–1.66 Å
Si ×4; neighbours 4 O at 1.57–1.67 Å
Si ×4; neighbours 4 O at 1.60–1.62 Å
Si ×4; neighbours 4 O at 1.60–1.62 Å
Ni ×4; neighbours 4 O at 1.92–2.04 Å
O ×4; neighbours 2 Si at 1.62 Å
O ×4; neighbours 2 Si at 1.61 Å
O ×4; neighbours 1 Si at 1.60 Å, 1 Li at 1.89 Å, 1 Ni at 1.94 Å
O ×4; neighbours 1 Si at 1.61 Å, 2 Li at 1.93 Å, 1 Ni at 2.04 Å
O ×4; neighbours 2 Si at 1.66 Å, 1 Li at 1.98 Å
O ×4; neighbours 1 Si at 1.59 Å, 1 Li at 1.88 Å, 1 Ni at 1.94 Å
O ×4; neighbours 2 Si at 1.62 Å
O ×4; neighbours 2 Si at 1.60 Å
O ×4; neighbours 2 Si at 1.62 Å
O ×4; neighbours 1 Si at 1.57 Å, 1 Li at 1.86 Å, 1 Ni at 1.92 Å
Volume 232.5 Å³ per formula unit, formation energy −2.765 eV/atom

### Ce5Dy2O13
Space group R3m (No. 160), 60 atoms in the conventional cell
Cell: a = 3.785 Å, c = 65.895 Å
Ce ×3; neighbours 8 O at 2.31–2.39 Å
Ce ×3; neighbours 8 O at 2.30–2.40 Å
Ce ×3; neighbours 8 O at 2.30–2.41 Å
Ce ×3; neighbours 8 O at 2.30–2.40 Å
Ce ×3; neighbours 8 O at 2.27–2.70 Å
Dy ×3; neighbours 5 O at 2.11–2.28 Å
Dy ×3; neighbours 7 O at 2.24–2.51 Å
O ×3; neighbours 3 Dy at 2.28 Å, 1 Ce at 2.33 Å
O ×3; neighbours 4 Dy at 2.11–2.51 Å
O ×3; neighbours 4 Ce at 2.30–2.34 Å
O ×3; neighbours 1 Dy at 2.24 Å, 3 Ce at 2.31 Å
O ×3; neighbours 4 Ce at 2.31–2.39 Å
O ×3; neighbours 4 Ce at 2.31–2.40 Å
O ×3; neighbours 4 Ce at 2.30–2.34 Å
O ×3; neighbours 4 Ce at 2.30–2.34 Å
O ×3; neighbours 4 Ce at 2.30–2.41 Å
O ×3; neighbours 4 Ce at 2.27–2.35 Å
O ×3; neighbours 3 Dy at 2.22 Å, 1 Ce at 2.70 Å
O ×3; neighbours 4 Ce at 2.30–2.40 Å
O ×3; neighbours 1 Dy at 2.28 Å, 3 Ce at 2.34 Å
Volume 272.5 Å³ per formula unit, formation energy −3.794 eV/atom
Same arrangement of atoms: La2Th5O13, Y2Th5O13, Ce5Y2O13, Ce5Gd2O13

### Sr10Al2ClF25
Space group Fd-3m (No. 227), 304 atoms in the conventional cell
Cell: a = 16.298 Å
Sr ×32; neighbours 10 F at 2.41–2.63 Å
Sr ×48; neighbours 8 F at 2.53–2.66 Å, 1 Cl at 3.17 Å
Al ×16; neighbours 6 F at 1.78 Å
Cl ×8; neighbours 6 Sr at 3.17 Å
F ×96; neighbours 1 Al at 1.78 Å, 3 Sr at 2.63 Å
F ×96; neighbours 4 Sr at 2.43–2.66 Å
F ×8; neighbours 4 Sr at 2.41 Å
Volume 541.2 Å³ per formula unit, formation energy −4.152 eV/atom

### Ho4Zn5Ge6
Space group Cmc2_1 (No. 36), 60 atoms in the conventional cell
Cell: a = 4.188 Å, b = 18.416 Å, c = 15.125 Å
Ho ×4; neighbours 8 Ge at 2.98–3.77 Å, 5 Zn at 3.13–3.80 Å, 6 Ho at 3.67–4.19 Å
Ho ×4; neighbours 6 Ge at 2.86–2.93 Å, 5 Zn at 3.26–3.44 Å, 6 Ho at 3.67–4.19 Å
Ho ×4; neighbours 6 Ge at 2.89–2.99 Å, 7 Zn at 3.29–3.46 Å, 6 Ho at 3.74–4.19 Å
Ho ×4; neighbours 8 Ge at 2.99–3.60 Å, 5 Zn at 3.01–3.08 Å, 6 Ho at 3.70–4.19 Å
Zn ×4; neighbours 4 Ge at 2.49–2.71 Å, 2 Zn at 3.04 Å, 5 Ho at 3.08–3.37 Å
Zn ×4; neighbours 4 Ge at 2.53–2.65 Å, 2 Zn at 2.65–2.74 Å, 4 Ho at 3.44–3.46 Å
Zn ×4; neighbours 4 Ge at 2.49–2.70 Å, 2 Zn at 3.04 Å, 5 Ho at 3.22–3.43 Å
Zn ×4; neighbours 4 Ge at 2.51–2.61 Å, 5 Zn at 2.74–3.04 Å, 2 Ho at 3.01–3.13 Å
Zn ×4; neighbours 4 Ge at 2.48–2.58 Å, 1 Zn at 2.65 Å, 6 Ho at 3.01–3.80 Å
Ge ×4; neighbours 4 Zn at 2.49–2.53 Å, 4 Ho at 2.88–3.60 Å
Ge ×4; neighbours 1 Ge at 2.50 Å, 1 Zn at 2.58 Å, 6 Ho at 2.93–3.08 Å
Ge ×4; neighbours 4 Zn at 2.49–2.55 Å, 4 Ho at 2.87–3.77 Å
Ge ×4; neighbours 1 Ge at 2.50 Å, 2 Zn at 2.54–2.58 Å, 6 Ho at 2.99–3.14 Å
Ge ×4; neighbours 5 Zn at 2.56–2.71 Å, 4 Ho at 2.99–3.00 Å
Ge ×4; neighbours 4 Zn at 2.48–2.65 Å, 4 Ho at 2.86–3.46 Å
Volume 291.6 Å³ per formula unit, formation energy −0.629 eV/atom